Relaxed crystal structures (computed, from a machine-learned potential, ±3 kJ/mol per atom)

### Ca3SnF6
Space group P-1 (No. 2), 10 atoms in the conventional cell
Cell: a = 3.442 Å, b = 7.438 Å, c = 7.553 Å, α = 112.55 °, β = 90.21 °, γ = 90.02 °
Ca ×1 at 0.0000 0.0000 0.5000; neighbours 6 F at 2.24–2.27 Å
Ca ×1 at 0.0000 0.5000 0.0000; neighbours 4 F at 2.18–2.28 Å
Ca ×1 at 0.5000 0.5000 0.5000; neighbours 6 F at 2.28 Å
Sn ×1 at 0.0000 0.0000 0.0000; neighbours 2 F at 2.37 Å
F ×2 at 0.5003 0.8178 0.5343; neighbours 3 Ca at 2.27 Å
F ×2 at 0.0000 0.8076 0.1879; neighbours 2 Ca at 2.18–2.24 Å, 1 Sn at 2.37 Å
F ×2 at 0.9985 0.4821 0.2948; neighbours 3 Ca at 2.28 Å
Volume 178.6 Å³ per formula unit, formation energy -3221 kJ/mol

### CaSnF4
Space group P4/mmm (No. 123), 6 atoms in the conventional cell
Cell: a = 3.947 Å, c = 5.682 Å
Ca ×1 at 0.0000 0.0000 0.5000; neighbours 8 F at 2.38 Å
Sn ×1 at 0.5000 0.5000 0.0000; neighbours 8 F at 2.48 Å
F ×4 at 0.5000 0.0000 0.2644; neighbours 2 Ca at 2.38 Å, 2 Sn at 2.48 Å
Volume 88.5 Å³ per formula unit, formation energy -1867 kJ/mol
Same arrangement of atoms: HoTaO4, TmPaO4, NaYF4, YUO4

### CaSnF5
Space group P-1 (No. 2), 28 atoms in the conventional cell
Cell: a = 5.232 Å, b = 8.721 Å, c = 10.341 Å, α = 89.77 °, β = 89.16 °, γ = 72.76 °
Ca ×2 at 0.5902 0.7796 0.9934; neighbours 6 F at 2.22–2.30 Å
Ca ×2 at 0.6298 0.7791 0.5072; neighbours 6 F at 2.22–2.31 Å
Sn ×2 at 0.2159 0.5664 0.7504; neighbours 6 F at 1.94–1.98 Å
Sn ×2 at 0.0213 0.9612 0.2507; neighbours 4 F at 2.05–2.41 Å
F ×2 at 0.4948 0.5921 0.8645; neighbours 1 Sn at 1.95 Å, 1 Ca at 2.28 Å
F ×2 at 0.3579 0.9853 0.3960; neighbours 2 Ca at 2.26–2.31 Å, 1 Sn at 2.39 Å
F ×2 at 0.4359 0.4012 0.6363; neighbours 1 Sn at 1.95 Å, 1 Ca at 2.27 Å
F ×2 at 0.6591 0.9865 0.1029; neighbours 2 Ca at 2.25–2.30 Å, 1 Sn at 2.41 Å
F ×2 at 0.9580 0.7895 0.3728; neighbours 1 Sn at 2.05 Å, 1 Ca at 2.22 Å
F ×2 at 0.9611 0.7264 0.8615; neighbours 1 Sn at 1.98 Å, 1 Ca at 2.29 Å
F ×2 at 0.2579 0.7880 0.1312; neighbours 1 Sn at 2.05 Å, 1 Ca at 2.22 Å
F ×2 at 0.9110 0.5928 0.6364; neighbours 1 Sn at 1.95 Å, 1 Ca at 2.28 Å
F ×2 at 0.3121 0.7272 0.6399; neighbours 1 Sn at 1.98 Å, 1 Ca at 2.29 Å
F ×2 at 0.8389 0.6004 0.1370; neighbours 1 Sn at 1.94 Å, 1 Ca at 2.27 Å
Volume 112.7 Å³ per formula unit, formation energy -2189 kJ/mol

---

Relaxed crystal structure

CaSn4P6O24
Space group R-3 (No. 148), 105 atoms in the conventional cell
Cell: a = 8.330 Å, c = 22.677 Å
Ca ×3 at 0.0000 0.0000 0.0000; neighbours 6 O at 2.46 Å
Sn ×6 at 0.3333 0.6667 0.3148; neighbours 6 O at 2.00–2.03 Å
Sn ×6 at 0.6667 0.3333 0.1864; neighbours 6 O at 1.98–2.06 Å
P ×18 at 0.2907 0.0034 0.2515; neighbours 4 O at 1.51–1.55 Å
O ×18 at 0.2028 0.0001 0.1926; neighbours 1 P at 1.52 Å, 1 Sn at 1.98 Å
O ×18 at 0.2287 0.0859 0.3009; neighbours 1 P at 1.53 Å, 1 Sn at 2.03 Å
O ×18 at 0.2491 0.8083 0.2648; neighbours 1 P at 1.51 Å, 1 Sn at 2.00 Å
O ×18 at 0.5024 0.1377 0.2476; neighbours 1 P at 1.55 Å, 1 Sn at 2.06 Å, 1 Ca at 2.46 Å
Volume 454.3 Å³ per formula unit, formation energy -8299 kJ/mol

---

Relaxed crystal structures (±5 kJ/mol per atom)

### Ca2SnN2
Space group C2 (No. 5), 20 atoms in the conventional cell
Cell: a = 11.106 Å, b = 5.133 Å, c = 6.801 Å, β = 115.74 °
Ca ×4 at 0.8337 0.4948 0.4126; neighbours 5 N at 2.42–2.72 Å
Ca ×4 at 0.9844 0.9974 0.2555; neighbours 4 N at 2.38–2.75 Å
Sn ×4 at 0.6474 0.0786 0.1174; neighbours 3 N at 2.12–2.24 Å
N ×4 at 0.8218 0.9655 0.3953; neighbours 1 Sn at 2.12 Å, 5 Ca at 2.38–2.72 Å
N ×4 at 0.5122 0.9651 0.7819; neighbours 2 Sn at 2.20–2.24 Å, 4 Ca at 2.42–2.75 Å
Volume 87.3 Å³ per formula unit, formation energy -300 kJ/mol

### CeCoSi2
Space group Cmcm (No. 63), 16 atoms in the conventional cell
Cell: a = 4.093 Å, b = 16.375 Å, c = 4.029 Å
Ce ×4 at 0.0000 0.8915 0.2500; neighbours 10 Si at 3.07–3.20 Å, 5 Co at 3.10–3.47 Å, 6 Ce at 4.03–4.09 Å
Co ×4 at 0.5000 0.8206 0.7500; neighbours 5 Si at 2.26–2.35 Å, 5 Ce at 3.10–3.47 Å
Si ×4 at 0.5000 0.7497 0.2500; neighbours 4 Co at 2.32–2.35 Å, 4 Ce at 3.07–3.09 Å
Si ×4 at 0.5000 0.9585 0.7500; neighbours 1 Co at 2.26 Å, 2 Si at 2.43 Å, 6 Ce at 3.07–3.20 Å
Volume 67.5 Å³ per formula unit, formation energy -312 kJ/mol

### ZnTm2S4
Space group Pnma (No. 62), 28 atoms in the conventional cell
Cell: a = 13.322 Å, b = 7.751 Å, c = 6.252 Å
Tm ×4 at 0.2319 0.7500 0.5058; neighbours 6 S at 2.67–2.74 Å
Tm ×4 at 0.5000 0.5000 0.5000; neighbours 6 S at 2.67–2.71 Å
Zn ×4 at 0.4065 0.7500 0.0862; neighbours 4 S at 2.28–2.39 Å
S ×8 at 0.8310 0.5117 0.2403; neighbours 1 Zn at 2.37 Å, 3 Tm at 2.71–2.74 Å
S ×4 at 0.0698 0.7500 0.2560; neighbours 1 Zn at 2.39 Å, 3 Tm at 2.67 Å
S ×4 at 0.9090 0.7500 0.7786; neighbours 1 Zn at 2.28 Å, 3 Tm at 2.67–2.72 Å
Volume 161.4 Å³ per formula unit, formation energy -1341 kJ/mol

### KLi2AlSi4O10F2
Space group P1 (No. 1), 100 atoms in the conventional cell
Cell: a = 5.905 Å, b = 6.798 Å, c = 33.647 Å, α = 91.71 °, β = 90.16 °, γ = 109.17 °
K: neighbours 7 to 8 O at 2.52–3.53 Å, 0 to 3 F at 2.54–3.39 Å
Li: neighbours 2 to 4 O at 1.81–2.48 Å, 0 to 1 F at 1.82–1.87 Å
Al: neighbours 0 to 1 F at 1.71–1.75 Å, 2 to 5 O at 1.75–2.26 Å
Si: neighbours 2 to 5 O at 1.57–2.03 Å, 0 to 2 Si at 2.30–2.59 Å, 0 to 2 F at 1.58–1.71 Å
O: neighbours 0 to 1 O at 1.45–1.54 Å, 0 to 2 Si at 1.57–2.03 Å, 0 to 2 Li at 1.81–2.48 Å, 0 to 2 K at 2.52–3.53 Å, 0 to 1 Al at 1.75–2.26 Å
F: neighbours 0 to 1 Si at 1.58–1.71 Å, 0 to 1 K at 2.54–3.39 Å, 0 to 1 Al at 1.71–1.75 Å, 0 to 1 Li at 1.82–1.87 Å
Volume 255.0 Å³ per formula unit, formation energy -4764 kJ/mol

---

Relaxed crystal structure (±3 kJ/mol per atom)

NaCa2Sn2PS5O24
Space group P1 (No. 1), 105 atoms in the conventional cell
Cell: a = 8.465 Å, b = 8.514 Å, c = 22.432 Å, α = 89.04 °, β = 88.58 °, γ = 61.11 °
Na: neighbours 6 to 7 O at 2.23–2.87 Å
Ca: neighbours 6 to 8 O at 2.24–3.12 Å
Sn: neighbours 6 O at 1.94–2.14 Å
P: neighbours 4 O at 1.48–1.57 Å
S: neighbours 4 O at 1.42–1.54 Å
O: neighbours 0 to 1 P at 1.48–1.57 Å, 0 to 1 Sn at 1.94–2.14 Å, 0 to 1 S at 1.42–1.54 Å, 0 to 2 Ca at 2.24–3.12 Å, 0 to 1 Na at 2.23–2.87 Å
Volume 471.7 Å³ per formula unit, formation energy -6889 kJ/mol

---

Crystal structures of CaSn3S7 (±7 kJ/mol)

1) P1, 267.1 Å³ per formula unit, energy above the lowest 7.5 kJ/mol; a = 6.435 Å, b = 6.763 Å, c = 12.552 Å, α = 96.0 °, β = 94.5 °, γ = 98.8 °
   Ca: 7 S at 2.77–3.06 Å
   Sn: 5 to 6 S at 2.36–3.33 Å
   S: 2 to 3 Sn at 2.36–3.33 Å, 1 Ca at 2.77–3.06 Å
2) P2_1/c, 265.6 Å³ per formula unit, energy above the lowest 0.0 kJ/mol; a = 6.607 Å, b = 12.810 Å, c = 13.433 Å, β = 110.8 °
   Ca: 7 S at 2.80–3.22 Å
   Sn: 5 to 6 S at 2.41–3.15 Å
   S: 2 to 3 Sn at 2.41–3.15 Å, 1 Ca at 2.80–3.22 Å

---

Crystal structures of Ca2SnS4 (±1.1 kcal/mol)

a) I4/mmm, 169.5 Å³ per formula unit, relative energy 60.6 kcal/mol; a = 4.906 Å, c = 14.084 Å
   Ca (0.000, 0.000, 0.364): 9 S at 2.68–3.51 Å
   Sn (0.000, 0.000, 0.000): 6 S at 2.44 Å
   S (0.500, 0.000, 0.000): 2 Sn at 2.45 Å, 4 Ca at 3.11 Å
   S (0.000, 0.000, 0.173): 1 Sn at 2.44 Å, 5 Ca at 2.68–3.51 Å

b) Ama2, 168.1 Å³ per formula unit, relative energy 9.8 kcal/mol; a = 9.637 Å, b = 10.018 Å, c = 6.963 Å
   Ca (0.750, 0.191, 0.667): 7 S at 2.72–3.31 Å
   Ca (0.500, 0.000, 0.207): 8 S at 2.84–3.30 Å
   Sn (0.750, 0.775, 0.679): 4 S at 2.37–2.41 Å
   S (0.750, 0.564, 0.512): 1 Sn at 2.41 Å, 3 Ca at 2.72–2.84 Å
   S (0.750, 0.943, 0.440): 1 Sn at 2.37 Å, 4 Ca at 2.94–3.16 Å
   S (0.552, 0.266, 0.382): 1 Sn at 2.38 Å, 4 Ca at 2.85–3.31 Å

c) Fd-3m, 172.8 Å³ per formula unit, relative energy 14.3 kcal/mol; a = 11.140 Å; origin choice 2
   Ca (0.250, 0.500, 0.250): 6 S at 2.79 Å
   Sn (0.375, 0.875, 0.375): 4 S at 2.40 Å
   S (0.499, 0.751, 0.499): 1 Sn at 2.40 Å, 3 Ca at 2.79 Å

d) P6_3mc, 185.4 Å³ per formula unit, relative energy 68.2 kcal/mol; a = 7.406 Å, c = 7.807 Å
   Ca (0.333, 0.667, 0.531): 4 S at 2.53–2.91 Å
   Ca (0.000, 0.000, 0.034): 6 S at 2.86–2.91 Å
   Sn (0.333, 0.667, 0.141): 4 S at 2.23–2.40 Å
   S (0.333, 0.667, 0.855): 1 Sn at 2.23 Å, 1 Ca at 2.53 Å
   S (0.166, 0.834, 0.280): 1 Sn at 2.40 Å, 3 Ca at 2.86–2.91 Å

e) Pnma, 183.9 Å³ per formula unit, relative energy 0.0 kcal/mol; a = 13.857 Å, b = 8.148 Å, c = 6.514 Å
   Ca (0.500, 0.000, 0.000): 6 S at 2.80–2.86 Å
   Ca (0.272, 0.250, 0.491): 6 S at 2.78–2.88 Å
   Sn (0.093, 0.250, 0.915): 4 S at 2.35–2.40 Å
   S (0.936, 0.250, 0.762): 1 Sn at 2.40 Å, 3 Ca at 2.78–2.80 Å
   S (0.093, 0.250, 0.276): 1 Sn at 2.35 Å, 3 Ca at 2.82–2.84 Å
   S (0.169, 0.022, 0.749): 1 Sn at 2.39 Å, 3 Ca at 2.84–2.88 Å

f) P-62m, 151.6 Å³ per formula unit, relative energy 9.1 kcal/mol; a = 11.623 Å, c = 3.888 Å
   Ca (0.000, 0.000, 0.000): 6 S at 2.81 Å
   Ca (0.333, 0.667, 0.500): 9 S at 2.98–3.37 Å
   Ca (0.000, 0.291, 0.500): 7 S at 2.72–2.94 Å
   Sn (0.000, 0.659, 0.000): 6 S at 2.46–2.75 Å
   S (0.000, 0.826, 0.500): 2 Sn at 2.75 Å, 4 Ca at 2.81–2.94 Å
   S (0.000, 0.524, 0.500): 2 Sn at 2.49 Å, 3 Ca at 2.72–3.37 Å
   S (0.757, 0.556, 0.000): 1 Sn at 2.46 Å, 4 Ca at 2.87–2.98 Å